Crystal structures (computed, ±0.03 eV per atom)

AsSClOF8
Space group P2_1 (No. 4), 48 atoms in the conventional cell
Cell: a = 8.118 Å, b = 8.765 Å, c = 9.766 Å, β = 96.58 °
As ×2 at 0.5054 0.3153 0.8134; neighbours 6 F at 1.71–1.73 Å
As ×2 at 0.0015 0.1911 0.3127; neighbours 6 F at 1.71–1.74 Å
S ×2 at 0.5043 0.8256 0.6189; neighbours 1 O at 1.38 Å, 2 F at 1.49 Å, 1 Cl at 1.88 Å
S ×2 at 0.0165 0.6425 0.1294; neighbours 1 O at 1.38 Å, 2 F at 1.49 Å, 1 Cl at 1.89 Å
Cl ×2 at 0.4711 0.8006 0.8051; neighbours 1 S at 1.88 Å
Cl ×2 at 0.9656 0.7069 0.3040; neighbours 1 S at 1.89 Å
O ×2 at 0.5410 0.6968 0.5462; neighbours 1 S at 1.38 Å
O ×2 at 0.1413 0.5364 0.1224; neighbours 1 S at 1.38 Å
F ×2 at 0.3362 0.3486 0.9004; neighbours 1 As at 1.72 Å
F ×2 at 0.8285 0.1569 0.3948; neighbours 1 As at 1.72 Å
F ×2 at 0.6002 0.2181 0.9554; neighbours 1 As at 1.73 Å
F ×2 at 0.0841 0.3013 0.4509; neighbours 1 As at 1.73 Å
F ×2 at 0.4154 0.1462 0.7510; neighbours 1 As at 1.73 Å
F ×2 at 0.9047 0.3527 0.2384; neighbours 1 As at 1.74 Å
F ×2 at 0.5976 0.4804 0.8775; neighbours 1 As at 1.71 Å
F ×2 at 0.0971 0.0333 0.3883; neighbours 1 As at 1.71 Å
F ×2 at 0.6756 0.2762 0.7273; neighbours 1 As at 1.73 Å
F ×2 at 0.1736 0.2318 0.2304; neighbours 1 As at 1.73 Å
F ×2 at 0.4137 0.4105 0.6710; neighbours 1 As at 1.72 Å
F ×2 at 0.9218 0.0852 0.1725; neighbours 1 As at 1.72 Å
F ×2 at 0.0413 0.7878 0.0545; neighbours 1 S at 1.49 Å
F ×2 at 0.3561 0.9103 0.5545; neighbours 1 S at 1.49 Å
F ×2 at 0.8551 0.5954 0.0527; neighbours 1 S at 1.49 Å
F ×2 at 0.6292 0.9502 0.6177; neighbours 1 S at 1.49 Å
Volume 172.6 Å³ per formula unit, formation energy -22.01 eV per formula unit

---

SbTeN
Space group P-1 (No. 2), 6 atoms in the conventional cell
Cell: a = 3.851 Å, b = 3.920 Å, c = 9.075 Å, α = 91.78 °, β = 90.84 °, γ = 90.01 °
Sb ×2 at 0.2463 0.7423 0.3881; neighbours 4 N at 2.19 Å
Te ×2 at 0.2549 0.7621 0.9420; neighbours 4 Te at 2.82–3.06 Å
N ×2 at 0.2499 0.2498 0.4978; neighbours 4 Sb at 2.19 Å
Volume 68.5 Å³ per formula unit, formation energy 1.10 eV per formula unit

---

MgW2Br4O4
Space group Pm (No. 6), 11 atoms in the conventional cell
Cell: a = 7.670 Å, b = 3.795 Å, c = 8.584 Å, β = 90.44 °
Mg ×1 at 0.7143 0.5000 0.8389; neighbours 4 O at 2.26 Å, 4 Br at 2.88 Å
W ×1 at 0.9730 0.0000 0.0081; neighbours 4 O at 1.86–1.99 Å, 2 Br at 2.43–2.64 Å
W ×1 at 0.4586 0.0000 0.0084; neighbours 4 O at 1.86–1.99 Å, 2 Br at 2.43–2.64 Å
Br ×1 at 0.9486 0.0000 0.7007; neighbours 1 W at 2.64 Å, 2 Mg at 2.88 Å
Br ×1 at 0.9648 0.0000 0.2908; neighbours 1 W at 2.43 Å
Br ×1 at 0.4774 0.0000 0.7010; neighbours 1 W at 2.64 Å, 2 Mg at 2.88 Å
Br ×1 at 0.4716 0.0000 0.2911; neighbours 1 W at 2.43 Å
O ×1 at 0.9547 0.5000 0.9939; neighbours 2 W at 1.91 Å, 1 Mg at 2.27 Å
O ×1 at 0.7155 0.0000 0.9809; neighbours 2 W at 1.99 Å, 2 Mg at 2.26 Å
O ×1 at 0.4766 0.5000 0.9942; neighbours 2 W at 1.91 Å, 1 Mg at 2.27 Å
O ×1 at 0.2158 0.0000 0.0064; neighbours 2 W at 1.86 Å
Volume 249.9 Å³ per formula unit, formation energy -17.11 eV per formula unit

---

Na4Y3TaP6O24
Space group P1 (No. 1), 114 atoms in the conventional cell
Cell: a = 8.969 Å, b = 8.986 Å, c = 22.624 Å, α = 89.72 °, β = 89.87 °, γ = 60.22 °
Na: neighbours 5 to 9 O at 2.23–2.98 Å
Y: neighbours 6 to 7 O at 2.12–2.53 Å
Ta: neighbours 6 O at 1.93–2.01 Å
P: neighbours 4 O at 1.49–1.59 Å
O: neighbours 1 P at 1.49–1.59 Å, 0 to 2 Y at 2.12–2.53 Å, 0 to 3 Na at 2.23–2.98 Å, 0 to 1 Ta at 1.93–2.01 Å
Volume 527.5 Å³ per formula unit, formation energy -113.28 eV per formula unit